# Crystal structures of Th2Fe7 (calculated, from a machine-learned potential, ±1.4 kcal/mol)

a) R-3m, 142.3 Å³ per formula unit, energy above the lowest 0.0 kcal/mol; a = 5.158 Å, c = 37.069 Å
   Th (0.667, 0.333, 0.282): 18 Fe at 2.98–3.34 Å, 2 Th at 3.61–3.82 Å
   Th (0.667, 0.333, 0.184): 12 Fe at 2.98–3.18 Å, 4 Th at 3.26–3.61 Å
   Fe (0.333, 0.667, 0.167): 6 Fe at 2.61 Å, 6 Th at 3.05 Å
   Fe (0.667, 0.333, 0.055): 9 Fe at 2.50–2.98 Å, 3 Th at 2.98 Å
   Fe (0.333, 0.667, 0.279): 9 Fe at 2.50–2.98 Å, 3 Th at 2.98 Å
   Fe (0.500, 0.000, 0.000): 8 Fe at 2.50–2.58 Å, 4 Th at 3.21 Å
   Fe (0.665, 0.832, 0.225): 7 Fe at 2.50–2.61 Å, 5 Th at 2.98–3.34 Å
b) P6_3/mmc, 142.3 Å³ per formula unit, energy above the lowest 0.0 kcal/mol; a = 5.158 Å, c = 24.711 Å
   Th (0.667, 0.333, 0.527): 12 Fe at 2.98–3.18 Å, 4 Th at 3.26–3.61 Å
   Th (0.667, 0.333, 0.673): 18 Fe at 2.98–3.34 Å, 2 Th at 3.61–3.82 Å
   Fe (0.000, 0.000, 0.500): 6 Fe at 2.61 Å, 6 Th at 3.05 Å
   Fe (0.000, 0.000, 0.669): 9 Fe at 2.50–2.98 Å, 3 Th at 2.98 Å
   Fe (0.667, 0.333, 0.332): 9 Fe at 2.50–2.98 Å, 3 Th at 2.98 Å
   Fe (0.666, 0.833, 0.750): 8 Fe at 2.50–2.58 Å, 4 Th at 3.21 Å
   Fe (0.668, 0.834, 0.587): 7 Fe at 2.50–2.61 Å, 5 Th at 2.98–3.34 Å


# Crystal structures of Th2Mo15S20 (±7 meV/atom)

1) P-1, 668.8 Å³ per formula unit, energy above the lowest 0 meV/atom; a = 9.214 Å, b = 11.078 Å, c = 14.291 Å, α = 105.2 °, β = 107.2 °, γ = 91.0 °
   Th: 8 S at 2.75–3.00 Å
   Mo: 5 S at 2.39–2.58 Å, 4 Mo at 2.62–2.73 Å
   S: 3 to 4 Mo at 2.39–2.58 Å, 0 to 1 Th at 2.75–3.00 Å

2) P-1, 669.8 Å³ per formula unit, energy above the lowest 1 meV/atom; a = 6.454 Å, b = 9.211 Å, c = 45.092 Å, α = 90.2 °, β = 90.2 °, γ = 91.8 °
   Th: 8 S at 2.74–3.07 Å
   Mo: 5 S at 2.37–2.58 Å, 4 Mo at 2.61–2.78 Å
   S: 3 to 4 Mo at 2.37–2.58 Å, 0 to 1 Th at 2.74–3.07 Å


# Crystal structures of Th2Ni7 (±6 kJ/mol)

1) P6_3/mmc, 131.9 Å³ per formula unit, relative energy 0.0 kJ/mol
   Th: 18 Ni at 2.88–3.33 Å, 8 Th at 3.54–4.97 Å
   Th: 12 Ni at 2.82–3.24 Å, 10 Th at 3.27–4.97 Å
   Ni: 8 Ni at 2.48 Å, 4 Th at 3.09 Å
   Ni: 7 Ni at 2.47–2.56 Å, 5 Th at 2.82–3.33 Å
   Ni: 6 Ni at 2.56 Å, 6 Th at 2.98 Å
   Ni: 9 Ni at 2.47–2.87 Å, 3 Th at 2.88 Å
   Ni: 9 Ni at 2.47–2.87 Å, 3 Th at 2.88 Å
2) R-3m, 131.9 Å³ per formula unit, relative energy 0.1 kJ/mol
   Th: 18 Ni at 2.88–3.33 Å, 8 Th at 3.54–4.97 Å
   Th: 12 Ni at 2.82–3.24 Å, 10 Th at 3.27–4.97 Å
   Ni: 7 Ni at 2.46–2.56 Å, 5 Th at 2.82–3.33 Å
   Ni: 8 Ni at 2.48 Å, 4 Th at 3.08 Å
   Ni: 9 Ni at 2.46–2.87 Å, 3 Th at 2.88 Å
   Ni: 9 Ni at 2.48–2.87 Å, 3 Th at 2.88 Å
   Ni: 6 Ni at 2.56 Å, 6 Th at 2.98 Å